# Relaxed crystal structures (calculated, ±5 kJ/mol per atom)

### Ba4LaRu3O12
Space group C2/m (No. 12), 40 atoms in the conventional cell
Cell: a = 10.208 Å, b = 5.904 Å, c = 10.673 Å, β = 111.32 °
Ba ×4 at 0.6310 0.5000 0.8937; neighbours 12 O at 2.70–3.61 Å
Ba ×4 at 0.7292 0.0000 0.6606; neighbours 12 O at 2.70–3.60 Å
La ×2 at 0.0000 0.0000 0.5000; neighbours 6 O at 2.32–2.35 Å
Ru ×2 at 0.5000 0.0000 0.0000; neighbours 6 O at 1.99–2.02 Å, 2 Ru at 2.53 Å
Ru ×4 at 0.4303 0.0000 0.7468; neighbours 6 O at 1.91–2.04 Å, 1 Ru at 2.53 Å
O ×4 at 0.2455 0.0000 0.6112; neighbours 1 Ru at 1.91 Å, 1 La at 2.35 Å, 4 Ba at 3.00–3.61 Å
O ×8 at 0.4912 0.2350 0.6573; neighbours 1 Ru at 1.91 Å, 1 La at 2.32 Å, 4 Ba at 2.79–3.60 Å
O ×4 at 0.8761 0.5000 0.1070; neighbours 2 Ru at 1.99–2.03 Å, 4 Ba at 2.70–3.04 Å
O ×8 at 0.6167 0.2306 0.1339; neighbours 2 Ru at 2.02–2.04 Å, 4 Ba at 2.70–3.07 Å
Volume 299.6 Å³ per formula unit, formation energy -4442 kJ/mol

---

### Zr4Co2In5
Space group P2/m (No. 10), 11 atoms in the conventional cell
Cell: a = 7.382 Å, b = 3.278 Å, c = 9.019 Å, β = 94.62 °
Zr ×2 at 0.2068 0.5000 0.4398; neighbours 4 Co at 2.64–2.70 Å, 6 In at 3.13–3.19 Å, 5 Zr at 3.28–3.71 Å
Zr ×2 at 0.8171 0.5000 0.1537; neighbours 2 Co at 2.59 Å, 8 In at 3.02–3.16 Å, 5 Zr at 3.28–4.02 Å
In ×2 at 0.4585 0.0000 0.6691; neighbours 1 Co at 2.81 Å, 5 In at 2.98–3.28 Å, 6 Zr at 3.13–3.19 Å
In ×2 at 0.8401 0.0000 0.8562; neighbours 1 Co at 2.75 Å, 5 In at 2.92–3.36 Å, 6 Zr at 3.02–3.16 Å
In ×1 at 0.5000 0.0000 0.0000; neighbours 6 In at 2.92–3.28 Å, 4 Zr at 3.09 Å
Co ×2 at 0.9237 0.0000 0.3651; neighbours 6 Zr at 2.59–2.70 Å, 3 Co at 2.60–3.28 Å, 2 In at 2.75–2.81 Å
Volume 217.5 Å³ per formula unit, formation energy -486 kJ/mol

---

### Nd2IrCu
Space group Fm-3m (No. 225), 16 atoms in the conventional cell
Cell: a = 7.008 Å
Nd ×8 at 0.2500 0.2500 0.7500; neighbours 4 Cu at 3.03 Å, 4 Ir at 3.03 Å, 18 Nd at 3.50–4.96 Å
Cu ×4 at 0.0000 0.5000 0.5000; neighbours 8 Nd at 3.03 Å
Ir ×4 at 0.0000 0.5000 0.0000; neighbours 8 Nd at 3.03 Å
Volume 86.1 Å³ per formula unit, formation energy -179 kJ/mol